Q2Pd, Q = Ti, Zr and Hf, space group I4/mmm (No. 139) (calculated, from a machine-learned potential, ±0.05 eV per atom)

| compound | a (Å) | c (Å) | Q–Pd distance (Å) | formation energy from the elements (eV per formula unit) |
| --- | --- | --- | --- | --- |
| Ti2Pd | 3.095 | 9.963 | 2.73 | -1.37 |
| Zr2Pd | 3.309 | 10.761 | 2.88 | -1.51 |
| Hf2Pd | 3.259 | 10.769 | 2.86 | -1.62 |